Crystal structure (computed, ±0.03 eV/atom)

### Li2Co3VO8
Space group R3m (No. 160), 42 atoms in the conventional cell
Cell: a = 5.694 Å, c = 13.500 Å
Li ×3 at 0.6667 0.3333 0.2129; neighbours 4 O at 1.91 Å
Li ×3 at 0.6667 0.3333 0.4621; neighbours 4 O at 1.84–1.86 Å
V ×3 at 0.6667 0.3333 0.8197; neighbours 6 O at 1.82–1.97 Å, 3 Co at 2.65 Å
Co ×9 at 0.5019 0.4981 1.0000; neighbours 6 O at 1.89–1.94 Å, 1 V at 2.65 Å
O ×9 at 0.3750 0.1875 0.9193; neighbours 2 Co at 1.89 Å, 1 Li at 1.93 Å, 1 V at 1.97 Å
O ×3 at 0.6667 0.3333 0.5981; neighbours 1 Li at 1.84 Å, 3 Co at 1.90 Å
O ×9 at 0.5108 0.0215 0.7480; neighbours 1 V at 1.82 Å, 1 Li at 1.86 Å, 2 Co at 1.94 Å
O ×3 at 0.6667 0.3333 0.0712; neighbours 3 Co at 1.89 Å, 1 Li at 1.91 Å
Volume 126.4 Å³ per formula unit, formation energy -1.810 eV/atom

---

Crystal structures

### Li4CoV3O8
Space group R-3m (No. 166), 48 atoms in the conventional cell
Cell: a = 5.796 Å, c = 14.422 Å
Li ×3 at 0.6667 0.3333 0.8333
Li ×9 at 0.6667 0.8333 0.8333
V ×9 at 0.3333 0.1667 0.6667
Co ×3 at 0.3333 0.6667 0.6667
O ×6 at 0.3333 0.6667 0.9208
O ×18 at 0.3474 0.1737 0.9235
Volume 139.9 Å³ per formula unit, formation energy -2.338 eV/atom

### Li2Co3VO8
Space group P6_3mc (No. 186), 28 atoms in the conventional cell
Cell: a = 5.625 Å, c = 9.027 Å
Li ×2 at 0.6667 0.3333 0.3961
Li ×2 at 0.0000 0.0000 0.4975
V ×2 at 0.6667 0.3333 0.0001
Co ×6 at 0.8290 0.6579 0.7153
O ×6 at 0.8285 0.6570 0.0941
O ×6 at 0.5210 0.4790 0.8382
O ×2 at 0.6667 0.3333 0.6083
O ×2 at 0.0000 0.0000 0.8089
Volume 123.7 Å³ per formula unit, formation energy -1.790 eV/atom

### Li2CoV3O8
Space group Cm (No. 8), 28 atoms in the conventional cell
Cell: a = 11.838 Å, b = 3.936 Å, c = 6.426 Å, β = 105.98 °
Li ×2 at 0.9374 0.0000 0.6569
Li ×2 at 0.5612 0.5000 0.3637
V ×2 at 0.6047 0.0000 0.6936
V ×2 at 0.8884 0.5000 0.2739
V ×2 at 0.7106 0.0000 0.2812
Co ×2 at 0.7855 0.5000 0.6940
O ×2 at 0.8822 0.0000 0.3311
O ×2 at 0.7592 0.0000 0.6416
O ×2 at 0.6578 0.0000 0.0135
O ×2 at 0.5609 0.0000 0.3617
O ×2 at 0.9521 0.5000 0.6549
O ×2 at 0.8579 0.5000 0.0118
O ×2 at 0.7327 0.5000 0.3366
O ×2 at 0.6094 0.5000 0.6855
Volume 143.9 Å³ per formula unit, formation energy -2.284 eV/atom

### Li3CoV2O6
Space group P1 (No. 1), 12 atoms in the conventional cell
Cell: a = 2.918 Å, b = 5.894 Å, c = 6.488 Å, α = 76.04 °, β = 77.18 °, γ = 89.57 °
Li ×1 at 0.0038 0.0107 0.9982
Li ×1 at 0.3377 0.6596 0.3338
Li ×1 at 0.6642 0.3342 0.6702
V ×1 at 0.3252 0.1730 0.3289
V ×1 at 0.6667 0.8266 0.6765
Co ×1 at 0.0026 0.4943 0.9979
O ×1 at 0.8388 0.4021 0.3372
O ×1 at 0.1697 0.0631 0.6579
O ×1 at 0.1728 0.6060 0.6593
O ×1 at 0.5107 0.7574 0.9729
O ×1 at 0.5007 0.2464 0.0130
O ×1 at 0.8070 0.9266 0.3544
Volume 105.5 Å³ per formula unit, formation energy -2.275 eV/atom

### LiCoV2O6
Space group P1 (No. 1), 10 atoms in the conventional cell
Cell: a = 4.900 Å, b = 5.001 Å, c = 5.207 Å, α = 116.30 °, β = 90.80 °, γ = 118.17 °
Li ×1 at 0.2566 0.5608 0.8505
V ×1 at 0.5001 0.0347 0.5170
V ×1 at 0.0333 0.0516 0.0253
Co ×1 at 0.8086 0.5933 0.3847
O ×1 at 0.7555 0.1105 0.2171
O ×1 at 0.1113 0.8365 0.1939
O ×1 at 0.5921 0.4509 0.7020
O ×1 at 0.3675 0.4661 0.2013
O ×1 at 0.8574 0.0636 0.7043
O ×1 at 0.2182 0.8335 0.7056
Volume 96.7 Å³ per formula unit, formation energy -2.181 eV/atom

### Li4Co3VO8
Space group P1 (No. 1), 16 atoms in the conventional cell
Cell: a = 4.998 Å, b = 5.491 Å, c = 6.364 Å, α = 90.01 °, β = 90.20 °, γ = 90.00 °
Li ×1 at 0.0119 0.0865 0.3819
Li ×1 at 0.4969 0.4283 0.8708
Li ×1 at 0.0120 0.5703 0.1272
Li ×1 at 0.4972 0.9008 0.6227
V ×1 at 0.4984 0.9179 0.1238
Co ×1 at 0.0098 0.0886 0.8619
Co ×1 at 0.4956 0.4213 0.3827
Co ×1 at 0.0029 0.5843 0.6284
O ×1 at 0.6107 0.0660 0.9016
O ×1 at 0.6080 0.0718 0.3443
O ×1 at 0.1130 0.4202 0.8692
O ×1 at 0.1121 0.4205 0.3851
O ×1 at 0.6301 0.5765 0.6272
O ×1 at 0.6094 0.6208 0.1300
O ×1 at 0.1112 0.9058 0.6215
O ×1 at 0.1544 0.9204 0.1216
Volume 174.7 Å³ per formula unit, formation energy -1.897 eV/atom

### Li2CoV3O8
Space group P1 (No. 1), 28 atoms in the conventional cell
Cell: a = 5.703 Å, b = 5.731 Å, c = 10.023 Å, α = 73.90 °, β = 74.00 °, γ = 61.33 °
Li ×1 at 0.3177 0.3153 0.5616
Li ×1 at 0.8207 0.8185 0.0613
Li ×1 at 0.1853 0.1877 0.9400
Li ×1 at 0.6782 0.6829 0.4407
V ×1 at 0.9838 0.9922 0.4915
V ×1 at 0.7772 0.2459 0.7422
V ×1 at 0.7411 0.2824 0.2386
V ×1 at 0.4951 0.4881 0.9985
V ×1 at 0.2493 0.7486 0.2520
V ×1 at 0.2558 0.7421 0.7552
Co ×1 at 0.2520 0.2450 0.2537
Co ×1 at 0.7483 0.7538 0.7507
O ×1 at 0.4001 0.3811 0.8621
O ×1 at 0.8746 0.8986 0.3750
O ×1 at 0.1019 0.1172 0.6309
O ×1 at 0.6238 0.6055 0.1277
O ×1 at 0.6046 0.1452 0.1394
O ×1 at 0.1022 0.6641 0.6333
O ×1 at 0.3882 0.3771 0.3581
O ×1 at 0.8797 0.8860 0.8574
O ×1 at 0.1605 0.5930 0.1312
O ×1 at 0.6566 0.1015 0.6330
O ×1 at 0.3384 0.8977 0.3759
O ×1 at 0.8432 0.4030 0.8665
O ×1 at 0.1134 0.1188 0.1465
O ×1 at 0.6230 0.6151 0.6441
O ×1 at 0.8999 0.3413 0.3699
O ×1 at 0.3856 0.8520 0.8628
Volume 136.1 Å³ per formula unit, formation energy -2.288 eV/atom

### Li2CoV3O8
Space group Cc (No. 9), 56 atoms in the conventional cell
Cell: a = 10.152 Å, b = 5.823 Å, c = 10.041 Å, β = 109.17 °
Li ×4 at 0.4342 0.2441 0.5640
Li ×4 at 0.5048 0.7441 0.7490
V ×4 at 0.2517 0.9712 0.7583
V ×4 at 0.2510 0.5191 0.2382
V ×4 at 0.7469 0.2631 0.5020
Co ×4 at 0.5647 0.2411 0.9384
O ×4 at 0.6361 0.2379 0.6292
O ×4 at 0.3591 0.2376 0.8681
O ×4 at 0.3576 0.9630 0.6175
O ×4 at 0.3592 0.4937 0.1357
O ×4 at 0.3592 0.7607 0.8577
O ×4 at 0.6489 0.9779 0.8760
O ×4 at 0.6348 0.4853 0.3734
O ×4 at 0.6415 0.7322 0.6425
Volume 140.2 Å³ per formula unit, formation energy -2.322 eV/atom